## Relaxed crystal structure (calculated, machine-learned potential, ±3 kJ/mol per atom)

Sr2MgCuBr2O2
Space group I-4m2 (No. 119), 16 atoms in the conventional cell
Cell: a = 3.932 Å, c = 25.691 Å
Sr ×4 at 0.5000 0.5000 0.5635; neighbours 4 O at 2.55 Å, 4 Br at 3.18 Å
Mg ×2 at 0.0000 0.5000 0.7500
Cu ×2 at 0.0000 0.0000 0.5000; neighbours 4 O at 1.97 Å
Br ×4 at 0.5000 0.5000 0.8764; neighbours 4 Sr at 3.18 Å
O ×4 at 0.0000 0.5000 0.5000; neighbours 2 Cu at 1.97 Å, 4 Sr at 2.55 Å
Volume 198.6 Å³ per formula unit, formation energy -1412 kJ/mol